Crystal structures (calculated, machine-learned potential, ±0.7 kcal/mol per atom)

NiYSO7
Space group P2_12_12_1 (No. 19), 40 atoms in the conventional cell
Cell: a = 5.779 Å, b = 6.993 Å, c = 14.954 Å
Y ×4 at 0.4584 0.9516 0.7856; neighbours 7 O at 2.17–2.77 Å
Ni ×4 at 0.9766 0.2078 0.7609; neighbours 5 O at 1.81–2.05 Å
S ×4 at 0.7729 0.7381 0.5900; neighbours 3 O at 1.51–1.66 Å
O ×4 at 0.7558 0.2241 0.4098; neighbours 1 O at 1.20 Å, 1 Y at 2.77 Å
O ×4 at 0.7204 0.1777 0.4860; neighbours 1 O at 1.20 Å
O ×4 at 0.8932 0.4668 0.7650; neighbours 2 Ni at 1.87 Å, 1 Y at 2.17 Å
O ×4 at 0.6314 0.5600 0.5741; neighbours 1 S at 1.51 Å, 1 Y at 2.29 Å
O ×4 at 0.0228 0.6821 0.6026; neighbours 1 S at 1.51 Å, 1 Ni at 2.05 Å
O ×4 at 0.2857 0.2661 0.8024; neighbours 1 S at 1.66 Å, 1 Ni at 1.93 Å, 2 Y at 2.37–2.43 Å
O ×4 at 0.6856 0.1618 0.7212; neighbours 1 Ni at 1.81 Å, 2 Y at 2.19 Å
Volume 151.1 Å³ per formula unit, formation energy -341 kcal/mol

---

Li7CoMn4O12
Space group P2/m (No. 10), 24 atoms in the conventional cell
Cell: a = 5.698 Å, b = 2.811 Å, c = 12.905 Å, β = 102.70 °
Li ×1 at 0.5000 0.5000 0.5000; neighbours 6 O at 2.02–2.04 Å
Li ×2 at 0.8358 0.5000 0.1670; neighbours 6 O at 2.06–2.10 Å
Li ×2 at 0.6857 0.0000 0.3574; neighbours 5 O at 1.98–2.12 Å
Li ×1 at 0.0000 0.0000 0.0000; neighbours 6 O at 2.08–2.26 Å
Li ×1 at 0.0000 0.5000 0.5000; neighbours 6 O at 2.00–2.10 Å
Mn ×2 at 0.8283 0.0000 0.6546; neighbours 6 O at 1.77–2.10 Å, 2 Mn at 2.81 Å
Mn ×2 at 0.3368 0.5000 0.1661; neighbours 6 O at 1.93–2.17 Å, 2 Mn at 2.81 Å
Co ×1 at 0.5000 0.0000 0.0000; neighbours 6 O at 1.92–1.94 Å
O ×2 at 0.5981 0.5000 0.6617; neighbours 3 Mn at 1.94–2.17 Å, 3 Li at 2.04–2.12 Å
O ×2 at 0.9413 0.5000 0.3332; neighbours 2 Mn at 1.91 Å, 4 Li at 2.10 Å
O ×2 at 0.2674 0.5000 0.9961; neighbours 2 Co at 1.92 Å, 3 Li at 2.06–2.08 Å, 1 Mn at 2.14 Å
O ×2 at 0.7593 0.0000 0.5144; neighbours 1 Mn at 1.77 Å, 5 Li at 1.98–2.02 Å
O ×2 at 0.1129 0.0000 0.1789; neighbours 3 Mn at 1.93–2.10 Å, 3 Li at 2.09–2.26 Å
O ×2 at 0.4393 0.0000 0.8459; neighbours 2 Mn at 1.93 Å, 1 Co at 1.94 Å, 2 Li at 2.09 Å
Volume 201.7 Å³ per formula unit, formation energy -1155 kcal/mol

---

DyTe3
Space group Cmcm (No. 63), 16 atoms in the conventional cell
Cell: a = 4.294 Å, b = 25.185 Å, c = 4.296 Å
Dy ×4 at 0.0000 0.3308 0.7500; neighbours 9 Te at 3.16–3.27 Å, 4 Dy at 4.29 Å
Te ×4 at 0.5000 0.4284 0.7500; neighbours 4 Te at 3.04 Å, 2 Dy at 3.26 Å
Te ×4 at 0.0000 0.5714 0.7500; neighbours 4 Te at 3.04 Å, 2 Dy at 3.27 Å
Te ×4 at 0.5000 0.7054 0.7500; neighbours 5 Dy at 3.16 Å
Volume 116.2 Å³ per formula unit, formation energy -101 kcal/mol

---

Sr4MgFe2Cl2O6
Space group I4/mmm (No. 139), 30 atoms in the conventional cell
Cell: a = 4.007 Å, c = 29.085 Å
Sr ×4 at 0.0000 0.0000 0.1750; neighbours 4 O at 2.60 Å, 5 Cl at 3.07–3.19 Å
Sr ×4 at 0.0000 0.0000 0.0563; neighbours 8 O at 2.59–2.70 Å
Mg ×2 at 0.0000 0.0000 0.5000; neighbours 4 O at 2.00 Å
Fe ×4 at 0.5000 0.5000 0.1159; neighbours 4 O at 2.00 Å, 1 Cl at 2.89 Å
Cl ×4 at 0.5000 0.5000 0.2154; neighbours 1 Fe at 2.89 Å, 5 Sr at 3.07–3.19 Å
O ×8 at 0.0000 0.5000 0.1183; neighbours 2 Fe at 2.00 Å, 4 Sr at 2.60–2.70 Å
O ×4 at 0.0000 0.5000 0.5000; neighbours 2 Mg at 2.00 Å, 4 Sr at 2.59 Å
Volume 233.5 Å³ per formula unit, formation energy -891 kcal/mol

---

Li3VBPO7
Space group P2_1/m (No. 11), 26 atoms in the conventional cell
Cell: a = 4.970 Å, b = 6.291 Å, c = 8.313 Å, β = 95.86 °
Li ×2 at 0.7733 0.7500 0.4053; neighbours 4 O at 1.89–2.19 Å
Li ×4 at 0.2636 0.9957 0.2586; neighbours 4 O at 1.94–2.25 Å
V ×2 at 0.7876 0.2500 0.1818; neighbours 6 O at 1.91–2.07 Å
B ×2 at 0.6976 0.2500 0.4605; neighbours 3 O at 1.34–1.41 Å
P ×2 at 0.7356 0.7500 0.0815; neighbours 4 O at 1.52–1.54 Å
O ×2 at 0.3790 0.7500 0.3892; neighbours 1 B at 1.34 Å, 3 Li at 1.94 Å
O ×2 at 0.9583 0.2500 0.4171; neighbours 1 B at 1.38 Å, 1 Li at 1.89 Å, 1 V at 2.05 Å
O ×2 at 0.5060 0.2500 0.3224; neighbours 1 B at 1.41 Å, 1 V at 1.91 Å, 2 Li at 2.04 Å
O ×4 at 0.8319 0.9388 0.1908; neighbours 1 P at 1.54 Å, 1 V at 1.97 Å, 2 Li at 2.19 Å
O ×2 at 0.4280 0.7500 0.0453; neighbours 1 P at 1.53 Å, 1 V at 2.07 Å
O ×2 at 0.1353 0.2500 0.0765; neighbours 1 P at 1.52 Å, 1 V at 2.02 Å, 2 Li at 2.25 Å
Volume 129.3 Å³ per formula unit, formation energy -777 kcal/mol

---

Er2S3
Space group P2_1/m (No. 11), 30 atoms in the conventional cell
Cell: a = 10.065 Å, b = 3.985 Å, c = 17.395 Å, β = 98.66 °
Er ×2 at 0.6260 0.2500 0.9304; neighbours 7 S at 2.67–2.90 Å
Er ×2 at 0.0479 0.2500 0.6149; neighbours 7 S at 2.70–2.91 Å
Er ×2 at 0.6890 0.2500 0.5196; neighbours 7 S at 2.70–2.92 Å
Er ×2 at 0.9875 0.2500 0.8983; neighbours 6 S at 2.66–2.80 Å
Er ×2 at 0.6708 0.7500 0.7190; neighbours 6 S at 2.61–2.79 Å
Er ×2 at 0.3136 0.7500 0.7801; neighbours 6 S at 2.66–2.82 Å
S ×2 at 0.1155 0.2500 0.4675; neighbours 5 Er at 2.75–2.83 Å
S ×2 at 0.7907 0.7500 0.8688; neighbours 5 Er at 2.70–2.90 Å
S ×2 at 0.4919 0.7500 0.2319; neighbours 5 Er at 2.79–2.89 Å
S ×2 at 0.1325 0.7500 0.9687; neighbours 4 Er at 2.66–2.78 Å
S ×2 at 0.1384 0.2500 0.7821; neighbours 4 Er at 2.66–2.91 Å
S ×2 at 0.2308 0.7500 0.6273; neighbours 4 Er at 2.66–2.79 Å
S ×2 at 0.4507 0.2500 0.4243; neighbours 4 Er at 2.61–2.70 Å
S ×2 at 0.5510 0.2500 0.0751; neighbours 4 Er at 2.67–2.74 Å
S ×2 at 0.1811 0.7500 0.3183; neighbours 4 Er at 2.63–2.92 Å
Volume 115.0 Å³ per formula unit, formation energy -276 kcal/mol

---

Ba3LaIr2O9
Space group P6_3/mmc (No. 194), 30 atoms in the conventional cell
Cell: a = 5.920 Å, c = 15.049 Å
Ba ×2 at 0.0000 0.0000 0.2500; neighbours 12 O at 2.96 Å
Ba ×4 at 0.3333 0.6667 0.1048; neighbours 12 O at 2.83–3.39 Å
La ×2 at 0.0000 0.0000 0.0000; neighbours 6 O at 2.31 Å
Ir ×4 at 0.3333 0.6667 0.8324; neighbours 6 O at 1.94–2.05 Å, 1 Ir at 2.48 Å
O ×6 at 0.5080 0.4920 0.2500; neighbours 2 Ir at 2.05 Å, 4 Ba at 2.83–2.96 Å
O ×12 at 0.3567 0.1784 0.0942; neighbours 1 Ir at 1.94 Å, 1 La at 2.31 Å, 4 Ba at 2.97–3.39 Å
Volume 228.4 Å³ per formula unit, formation energy -796 kcal/mol

---

BaNiIO6
Space group C2 (No. 5), 18 atoms in the conventional cell
Cell: a = 5.179 Å, b = 8.670 Å, c = 5.772 Å, β = 91.44 °
Ba ×2 at 0.5000 0.4898 0.5000; neighbours 8 O at 2.65–3.49 Å
Ni ×2 at 0.5000 0.1641 0.0000; neighbours 6 O at 1.87–2.08 Å
I ×2 at 0.5000 0.8290 0.0000; neighbours 6 O at 1.85–1.90 Å
O ×4 at 0.6743 0.6962 0.1995; neighbours 1 I at 1.85 Å, 1 Ni at 2.08 Å, 2 Ba at 2.67–3.49 Å
O ×4 at 0.6175 0.9994 0.1823; neighbours 1 Ni at 1.87 Å, 1 I at 1.90 Å, 1 Ba at 2.67 Å
O ×4 at 0.1978 0.8128 0.1755; neighbours 1 I at 1.89 Å, 1 Ni at 1.92 Å, 1 Ba at 2.65 Å
Volume 129.6 Å³ per formula unit, formation energy -276 kcal/mol

* * *

Crystal structure (±0.03 eV/atom)

CsMg6CO8
Space group P1 (No. 1), 16 atoms in the conventional cell
Cell: a = 4.087 Å, b = 4.088 Å, c = 12.426 Å, α = 90.46 °, β = 90.11 °, γ = 90.03 °
Cs ×1; neighbours 7 O at 2.96–3.39 Å
Mg ×1; neighbours 6 O at 2.05–2.34 Å
Mg ×1; neighbours 6 O at 2.05–2.34 Å
Mg ×1; neighbours 5 O at 2.04–2.06 Å
Mg ×1; neighbours 5 O at 2.04–2.17 Å
Mg ×1; neighbours 5 O at 2.01–2.06 Å
Mg ×1; neighbours 6 O at 2.05–2.38 Å
C ×1; neighbours 2 O at 1.23–1.25 Å
O ×1; neighbours 5 Mg at 2.05–2.34 Å, 1 Cs at 3.39 Å
O ×1; neighbours 5 Mg at 2.04 Å
O ×1; neighbours 5 Mg at 2.05–2.34 Å, 1 Cs at 3.33 Å
O ×1; neighbours 5 Mg at 2.04 Å
O ×1; neighbours 1 C at 1.25 Å, 4 Cs at 2.96–3.11 Å
O ×1; neighbours 6 Mg at 2.04–2.17 Å
O ×1; neighbours 1 C at 1.23 Å, 1 Mg at 2.16 Å, 1 Cs at 3.04 Å
O ×1; neighbours 6 Mg at 2.01–2.38 Å
Volume 207.6 Å³ per formula unit, formation energy -2.542 eV/atom